# Lowest-energy products of mixtures of solids, 0 K (calculated, from a machine-learned potential)

CaBr2 + 2 Li → Ca + 2 LiBr   -4 ± 2 kcal/mol
3 NiO + 2 Tm → 3 Ni + Tm2O3   -284 ± 4 kcal/mol
MgBr2 + Eu → Mg + EuBr2   -45 ± 1.8 kcal/mol
LiF + CaF2: no products of lower energy found
Cs2S + 2 Zr → 2 Cs + Zr2S   -2 ± 4 kcal/mol
Ca3N2 + YN: no products of lower energy found
PtS + HgS: no products of lower energy found
Na2Te + OsTe2: no products of lower energy found
SnF4 + TiF4: no products of lower energy found
Cs2S + Ho2S3 → 2 CsHoS2   -35 ± 4 kcal/mol

---

# Crystal structures (±6 kJ/mol per atom)

Ca2HBr2
Space group P-4m2 (No. 115), 5 atoms in the conventional cell
Cell: a = 3.822 Å, c = 8.127 Å
Ca ×2 at 0.0000 0.5000 0.1678
H ×1 at 0.5000 0.5000 0.0000
Br ×2 at 0.0000 0.5000 0.6706
Volume 118.7 Å³ per formula unit, formation energy -711 kJ/mol
Same arrangement of atoms: Yb2I2F

---

UFeGa5
Space group P4/mmm (No. 123), 7 atoms in the conventional cell
Cell: a = 4.233 Å, c = 6.705 Å
U ×1 at 0.5000 0.5000 0.0000
Ga ×1 at 0.0000 0.0000 0.0000
Ga ×4 at 0.0000 0.5000 0.6906
Fe ×1 at 0.5000 0.5000 0.5000
Volume 120.2 Å³ per formula unit, formation energy -251 kJ/mol
Same arrangement of atoms: HoCoGa5, ErCoIn5, ScCoGa5, UPtGa5

---

LiMnOF2
Space group Pc (No. 7), 40 atoms in the conventional cell
Cell: a = 8.733 Å, b = 5.106 Å, c = 12.270 Å, β = 130.68 °
Li ×2 at 0.1765 0.5882 0.0028
Li ×2 at 0.0507 0.5988 0.2162
Li ×2 at 0.3552 0.0883 0.0044
Li ×2 at 0.8632 0.0994 0.2038
Mn ×2 at 0.6735 0.5844 0.1888
Mn ×2 at 0.5717 0.5410 0.4236
Mn ×2 at 0.2143 0.1078 0.1973
Mn ×2 at 0.7643 0.1046 0.4319
O ×2 at 0.5781 0.6876 0.5671
O ×2 at 0.7447 0.7316 0.0601
O ×2 at 0.6493 0.5987 0.8229
O ×2 at 0.2895 0.6013 0.7938
F ×2 at 0.4109 0.7575 0.0739
F ×2 at 0.9580 0.5713 0.8041
F ×2 at 0.2265 0.2440 0.0600
F ×2 at 0.0784 0.2047 0.5714
F ×2 at 0.8847 0.2018 0.0567
F ×2 at 0.4891 0.1095 0.8271
F ×2 at 0.1442 0.0631 0.8031
F ×2 at 0.7883 0.0854 0.8023
Volume 51.9 Å³ per formula unit, formation energy -1268 kJ/mol

---

LiV2F9
Space group Pnma (No. 62), 48 atoms in the conventional cell
Cell: a = 7.353 Å, b = 9.948 Å, c = 9.447 Å
Li ×4 at 0.4692 0.2500 0.4355
V ×8 at 0.6049 0.4397 0.7496
F ×8 at 0.3307 0.9730 0.0795
F ×8 at 0.6450 0.9353 0.1941
F ×4 at 0.6260 0.2500 0.8018
F ×8 at 0.5428 0.3793 0.5795
F ×8 at 0.5842 0.8873 0.6951
Volume 172.7 Å³ per formula unit, formation energy -3393 kJ/mol

---

Dy2P4O13
Space group C2/c (No. 15), 76 atoms in the conventional cell
Cell: a = 11.756 Å, b = 6.737 Å, c = 12.869 Å, β = 106.54 °
Dy ×8 at 0.8107 0.4970 0.9510
P ×8 at 0.7387 0.4886 0.6617
P ×8 at 0.5094 0.3439 0.8653
O ×8 at 0.6106 0.4823 0.8989
O ×8 at 0.6022 0.4810 0.6569
O ×8 at 0.8077 0.4928 0.7784
O ×8 at 0.7520 0.6714 0.5971
O ×8 at 0.7642 0.3151 0.5967
O ×8 at 0.5033 0.1733 0.9402
O ×4 at 0.0000 0.7481 0.7500
Volume 244.3 Å³ per formula unit, formation energy -5505 kJ/mol

---

Na6UH24C5O27
Space group P-1 (No. 2), 126 atoms in the conventional cell
Cell: a = 9.545 Å, b = 9.765 Å, c = 13.714 Å, α = 91.14 °, β = 104.86 °, γ = 97.37 °
Na: neighbours 5 to 7 O at 2.27–2.83 Å
U: neighbours 10 O at 2.40–2.52 Å
H: neighbours 1 O at 0.96–0.99 Å
C: neighbours 3 O at 1.24–1.31 Å
O: neighbours 0 to 1 C at 1.24–1.31 Å, 0 to 3 Na at 2.27–2.83 Å, 0 to 1 U at 2.40–2.52 Å, 0 to 2 H at 0.96–0.99 Å
Volume 611.7 Å³ per formula unit, formation energy -9277 kJ/mol

---

La26B8O51
Space group P1 (No. 1), 85 atoms in the conventional cell
Cell: a = 6.891 Å, b = 12.864 Å, c = 14.494 Å, α = 90.40 °, β = 99.39 °, γ = 90.49 °
La: neighbours 7 to 8 O at 2.25–3.26 Å
B: neighbours 3 O at 1.36–1.40 Å
O: neighbours 0 to 1 B at 1.36–1.40 Å, 3 to 5 La at 2.25–3.26 Å
Volume 1267.5 Å³ per formula unit, formation energy -29410 kJ/mol

---

Lu6CuTe2
Space group Pnma (No. 62), 36 atoms in the conventional cell
Cell: a = 20.967 Å, b = 3.915 Å, c = 11.203 Å
Lu ×4 at 0.6393 0.2500 0.4428
Lu ×4 at 0.4744 0.7500 0.8801
Lu ×4 at 0.1084 0.7500 0.8054
Lu ×4 at 0.2327 0.2500 0.7358
Lu ×4 at 0.1561 0.7500 0.5265
Lu ×4 at 0.4942 0.2500 0.6128
Cu ×4 at 0.0760 0.2500 0.6313
Te ×4 at 0.6256 0.7500 0.2347
Te ×4 at 0.7373 0.7500 0.5463
Volume 229.9 Å³ per formula unit, formation energy -606 kJ/mol

---

# Reaction energies between solids at 0 K

3 CaBr2 + La2Se3 → 3 CaSe + 2 LaBr3   4 ± 10 kcal/mol
2 CsBr + SrF2 → 2 CsF + SrBr2   51 ± 1.2 kcal/mol
ZnS + CdO → ZnO + CdS   -11 ± 2 kcal/mol
Ga2Te3 + La2S3 → Ga2S3 + La2Te3   23 ± 7 kcal/mol
2 NaF + Rb2O → Na2O + 2 RbF   -13 ± 3 kcal/mol
6 CsF + Y2S3 → 3 Cs2S + 2 YF3   -11 ± 9 kcal/mol
3 Na2S + 2 Ag3N → 2 Na3N + 3 Ag2S   131 ± 13 kcal/mol
4 YN + 3 HfI4 → 4 YI3 + Hf3N4   -177 ± 18 kcal/mol
BeO + CdS → BeS + CdO   60 ± 2 kcal/mol
Li3N + 3 KF → 3 LiF + K3N   47 ± 8 kcal/mol

---

# Polymorphs of CaBr (±1.3 kJ/mol)

1) P6_3mc, 67.9 Å³ per formula unit, energy above the lowest 0.8 kJ/mol
   Ca: 4 Br at 2.97–3.01 Å
   Br: 4 Ca at 2.97–3.01 Å
2) P-6m2, 56.4 Å³ per formula unit, energy above the lowest 0.0 kJ/mol
   Ca: 6 Br at 3.12 Å
   Br: 6 Ca at 3.12 Å